## Relaxed crystal structure (calculated, from a machine-learned potential, ±5 kJ/mol per atom)

Ca2Si5N8
Space group Pbca (No. 61), 120 atoms in the conventional cell
Cell: a = 9.616 Å, b = 13.590 Å, c = 10.540 Å
Ca ×8 at 0.8442 0.9849 0.1148
Ca ×8 at 0.0581 0.5983 0.1120
Si ×8 at 0.5037 0.7087 0.0206
Si ×8 at 0.1520 0.4590 0.6697
Si ×8 at 0.9649 0.1553 0.7434
Si ×8 at 0.7753 0.8495 0.3990
Si ×8 at 0.2284 0.2261 0.3355
N ×8 at 0.5423 0.4025 0.9330
N ×8 at 0.7488 0.8811 0.7396
N ×8 at 0.5575 0.9669 0.2293
N ×8 at 0.1075 0.7979 0.1165
N ×8 at 0.2705 0.5274 0.5791
N ×8 at 0.3568 0.6823 0.7464
N ×8 at 0.8887 0.2216 0.6203
N ×8 at 0.8679 0.7096 0.0221
Volume 172.2 Å³ per formula unit, formation energy -1965 kJ/mol